Mixtures of solids and their lowest-energy products at 0 K (computed, from a machine-learned potential)

Rb2Se + 3 Yb2Se3 → 2 RbSe + 2 Yb3Se4   -0.33 ± 0.5 eV
Cr2Se3 + 3 Zn → 2 Cr + 3 ZnSe   -1.92 ± 0.3 eV
PtF4 + XeF2: no products of lower energy found
NbI5 + ZnI2: no products of lower energy found
ZrS2 + 2 Sr → Zr + 2 SrS   -4.71 ± 0.17 eV
EuI2 + ZnI2: no products of lower energy found
Sb2Te3 + Ag2Te: no products of lower energy found
LuCl3 + SbCl5: no products of lower energy found

* * *

RuSe2 + PbSe: no products of lower energy found

Tb2Te3 + 3 Eu ⟶ 2 Tb + 3 EuTe
Formation energies (eV): Tb2Te3 -8.157; Eu 0.000; Tb 0.000; EuTe -4.002.
ΔE = 2×(0.000) + 3×(-4.002) − 1×(-8.157) − 3×(0.000) ≈ -3.85 ± 0.3 eV

As2S3 + 2 Rh ⟶ S + 2 RhAsS
Formation energies (eV): As2S3 -0.914; Rh 0.000; S 0.000; RhAsS -2.228.
ΔE = 1×(0.000) + 2×(-2.228) − 1×(-0.914) − 2×(0.000) ≈ -3.54 ± 0.2 eV

NbF5 + AuF3: no products of lower energy found

FeI2 + ErI3: no products of lower energy found

ScI3 + Bi: no products of lower energy found

Sc2O3 + OsO2: no products of lower energy found

XeF6 + 2 Lu ⟶ Xe + 2 LuF3
Formation energies (eV): XeF6 -3.48; Lu 0.00; Xe 0.00; LuF3 -17.45.
ΔE = 1×(0.00) + 2×(-17.45) − 1×(-3.48) − 2×(0.00) = -31.42 ± 0.18 eV

TlF + 3 BiF3 ⟶ TlBi3F10
Formation energies (eV): TlF -3.378; BiF3 -9.476; TlBi3F10 -32.055.
ΔE = 1×(-32.055) − 1×(-3.378) − 3×(-9.476) ≈ -0.25 ± 0.1 eV

3 Ho2O3 + Re2O7 ⟶ 2 Ho3ReO8
Formation energies (eV): Ho2O3 -19.568; Re2O7 -13.337; Ho3ReO8 -37.299.
ΔE = 2×(-37.299) − 3×(-19.568) − 1×(-13.337) ≈ -2.56 ± 0.4 eV

* * *

5 PtCl2 + 2 Nb ⟶ 5 Pt + 2 NbCl5
Formation energies (eV): PtCl2 -1.373; Nb 0.000; Pt 0.000; NbCl5 -8.393.
ΔE = 5×(0.000) + 2×(-8.393) − 5×(-1.373) − 2×(0.000) ≈ -9.92 ± 0.3 eV

MgI2 + AlI3: no products of lower energy found

KBr + Y: no products of lower energy found

4 CrN + 3 Zr ⟶ 2 Cr + Cr2N + 3 ZrN
Formation energies (eV): CrN -1.2101; Zr 0.0000; Cr 0.0000; Cr2N -1.2196; ZrN -3.7749.
ΔE = 2×(0.0000) + 1×(-1.2196) + 3×(-3.7749) − 4×(-1.2101) − 3×(0.0000) ≈ -7.70 ± 0.9 eV

3 CuS + B2S3 ⟶ CuS2 + 2 CuBS2
Formation energies (eV): CuS -0.56; B2S3 -2.87; CuS2 -0.59; CuBS2 -2.09.
ΔE = 1×(-0.59) + 2×(-2.09) − 3×(-0.56) − 1×(-2.87) = -0.22 ± 0.3 eV

Tm2O3 + Pm2O3: no products of lower energy found

BiF3 + Sm ⟶ Bi + SmF3
Formation energies (eV): BiF3 -9.476; Sm 0.000; Bi 0.000; SmF3 -17.545.
ΔE = 1×(0.000) + 1×(-17.545) − 1×(-9.476) − 1×(0.000) ≈ -8.07 ± 0.1 eV

3 MnS + 2 Nd ⟶ 3 Mn + Nd2S3
Formation energies (eV): MnS -2.266; Nd 0.000; Mn 0.000; Nd2S3 -12.107.
ΔE = 3×(0.000) + 1×(-12.107) − 3×(-2.266) − 2×(0.000) ≈ -5.31 ± 0.3 eV

* * *

PmCl3 + Tc: no products of lower energy found
ScBr3 + CuBr2: no products of lower energy found

* * *

Lu2Se3 + ZnSe: no products of lower energy found

TlBr + Ir: no products of lower energy found

TlCl3 + HCl: no products of lower energy found

MgSe + Tm2Se3 → MgTm2Se4
Formation energies (kcal/mol): MgSe -70; Tm2Se3 -246; MgTm2Se4 -318.
ΔE = 1×(-318) − 1×(-70) − 1×(-246) = -2 ± 5 kcal/mol

* * *

GeO2 + Cd: no products of lower energy found
CuF2 + Au: no products of lower energy found